# E3Pd8Sb4 (Fm-3m), E = Tb, Dy, Ho, Er and Tm (calculated, ±5 kJ/mol per atom)

Tb3Pd8Sb4: a 13.072 Å; E–Sb distance 2.95 Å; formation energy from the elements -1385 kJ/mol. Dy3Pd8Sb4: a 13.052 Å; E–Sb distance 2.95 Å; formation energy from the elements -1390 kJ/mol. Ho3Pd8Sb4: a 13.032 Å; E–Sb distance 2.95 Å; formation energy from the elements -1392 kJ/mol. Er3Pd8Sb4: a 13.010 Å; E–Sb distance 2.94 Å; formation energy from the elements -1387 kJ/mol. Tm3Pd8Sb4: a 12.997 Å; E–Sb distance 2.94 Å; formation energy from the elements -1371 kJ/mol.

---

# Polymorphs of Pd8Sb3 (±1.7 kcal/mol)

1) R-3c, 177.1 Å³ per formula unit, energy above the lowest 0.0 kcal/mol
   Sb: 8 to 12 Pd at 2.58–3.29 Å
   Pd: 4 Sb at 2.58–3.29 Å, 7 to 9 Pd at 2.69–3.21 Å

2) R3c, 182.2 Å³ per formula unit, energy above the lowest 49.6 kcal/mol
   Sb: 8 to 10 Pd at 2.52–3.16 Å, 0 to 3 Sb at 3.08–3.27 Å
   Pd: 6 to 11 Pd at 2.63–3.07 Å, 1 to 5 Sb at 2.52–3.16 Å

---

# Polymorphs of BaPd2Sb2 (±7 meV/atom)

A) P4/nmm, 117.9 Å³ per formula unit, relative energy 0 meV/atom; a = 4.716 Å, c = 10.599 Å; origin choice 2
   Ba (0.750, 0.750, 0.245): 9 Pd at 3.51–4.01 Å, 9 Sb at 3.58–3.90 Å, 4 Ba at 4.72 Å
   Sb (0.750, 0.250, 0.500): 4 Pd at 2.70 Å, 4 Sb at 3.33 Å, 4 Ba at 3.59 Å
   Sb (0.750, 0.750, 0.877): 5 Pd at 2.68 Å, 5 Ba at 3.58–3.90 Å
   Pd (0.750, 0.250, 0.000): 4 Sb at 2.70 Å, 4 Pd at 3.33 Å, 4 Ba at 3.51 Å
   Pd (0.750, 0.750, 0.624): 5 Sb at 2.68 Å, 5 Ba at 3.61–4.01 Å

B) I4/mmm, 119.8 Å³ per formula unit, relative energy 16 meV/atom; a = 4.683 Å, c = 10.923 Å
   Ba (0.500, 0.500, 0.500): 8 Pd at 3.60 Å, 10 Sb at 3.62–3.99 Å, 4 Ba at 4.68 Å
   Sb (0.500, 0.500, 0.134): 4 Pd at 2.66 Å, 1 Sb at 2.93 Å, 5 Ba at 3.62–3.99 Å
   Pd (0.500, 0.000, 0.250): 4 Sb at 2.66 Å, 4 Pd at 3.31 Å, 4 Ba at 3.60 Å

---

# Crystal structures (±5 kJ/mol per atom)

TbPdSb
Space group C2/m (No. 12), 12 atoms in the conventional cell
Cell: a = 8.342 Å, b = 4.819 Å, c = 7.762 Å, β = 90.74 °
Tb ×4; neighbours 4 Pd at 2.87–2.89 Å, 3 Sb at 3.09 Å, 9 Tb at 3.52–4.82 Å
Sb ×4; neighbours 3 Pd at 2.85 Å, 1 Sb at 2.88 Å, 3 Tb at 3.09 Å
Pd ×4; neighbours 3 Sb at 2.85 Å, 4 Tb at 2.87–2.89 Å
Volume 78.0 Å³ per formula unit, formation energy -200 kJ/mol

Tm3Pd8Sb4
Space group Fm-3m (No. 225), 120 atoms in the conventional cell
Cell: a = 12.997 Å
Tm ×24; neighbours 6 Sb at 2.94–3.56 Å, 8 Pd at 2.97–3.16 Å, 4 Tm at 4.16 Å
Sb ×4; neighbours 8 Pd at 2.67 Å, 6 Tm at 3.56 Å
Sb ×24; neighbours 8 Pd at 2.65–2.86 Å, 4 Tm at 3.26 Å
Sb ×4; neighbours 6 Tm at 2.94 Å
Pd ×32; neighbours 4 Sb at 2.67–2.86 Å, 6 Pd at 2.92–3.09 Å, 3 Tm at 2.97 Å
Pd ×32; neighbours 3 Sb at 2.65 Å, 6 Pd at 2.92–3.06 Å, 3 Tm at 3.16 Å
Volume 274.5 Å³ per formula unit, formation energy -1371 kJ/mol
Same arrangement of atoms: Dy3Pd8Sb4, Tb3Pd8Sb4, Ho3Pd8Sb4, Er3Pd8Sb4

Tm5Pd2Sb
Space group I4/mcm (No. 140), 32 atoms in the conventional cell
Cell: a = 7.652 Å, c = 13.102 Å
Tm ×4; neighbours 4 Pd at 2.97 Å, 2 Sb at 3.28 Å, 8 Tm at 3.44 Å
Tm ×16; neighbours 3 Pd at 2.92 Å, 2 Sb at 3.21 Å, 11 Tm at 3.37–4.09 Å
Sb ×4; neighbours 10 Tm at 3.21–3.28 Å
Pd ×8; neighbours 8 Tm at 2.92–2.97 Å, 1 Pd at 2.96 Å
Volume 191.8 Å³ per formula unit, formation energy -656 kJ/mol
Same arrangement of atoms: Lu5Ni2Sb, Er5Au2Bi, Ho5Pd2Sb, Tm5Ni2Sb

---

# GPdSb (P6_3mc), G = Pr, Sm, Gd, Tb and Dy

| compound | a (Å) | c (Å) | volume per formula unit (Å³) | formation energy from the elements (kJ/mol) |
| --- | --- | --- | --- | --- |
| PrPdSb | 4.573 | 7.713 | 69.8 | -368 |
| SmPdSb | 4.564 | 7.445 | 67.2 | -363 |
| GdPdSb | 4.555 | 7.358 | 66.1 | -357 |
| TbPdSb | 4.543 | 7.309 | 65.3 | -358 |
| DyPdSb | 4.532 | 7.283 | 64.8 | -358 |

---

# Polymorphs of SrPd2Sb2 (±7 meV/atom)

a) I4/mmm, 114.6 Å³ per formula unit, relative energy 17 meV/atom; a = 4.596 Å, c = 10.850 Å
   Sr (0.000, 0.000, 0.000): 10 Sb at 3.54–4.01 Å, 8 Pd at 3.56 Å, 4 Sr at 4.60 Å
   Sb (0.500, 0.500, 0.870): 4 Pd at 2.64 Å, 1 Sb at 2.83 Å, 5 Sr at 3.54–4.01 Å
   Pd (0.500, 0.000, 0.750): 4 Sb at 2.64 Å, 4 Pd at 3.25 Å, 4 Sr at 3.56 Å

b) P4/nmm, 113.3 Å³ per formula unit, relative energy 0 meV/atom; a = 4.635 Å, c = 10.554 Å; origin choice 2
   Sr (0.250, 0.250, 0.758): 9 Pd at 3.45–4.06 Å, 9 Sb at 3.50–3.88 Å, 4 Sr at 4.63 Å
   Sb (0.750, 0.250, 0.500): 4 Pd at 2.68 Å, 4 Sb at 3.28 Å, 4 Sr at 3.57 Å
   Sb (0.250, 0.250, 0.125): 5 Pd at 2.61–2.67 Å, 5 Sr at 3.50–3.88 Å
   Pd (0.750, 0.250, 0.000): 4 Sb at 2.67 Å, 4 Pd at 3.28 Å, 4 Sr at 3.45 Å
   Pd (0.250, 0.250, 0.372): 5 Sb at 2.61–2.68 Å, 5 Sr at 3.55–4.06 Å

---

# Q5Pd2Sb (I4/mcm), Q = Tb, Dy, Ho, Er, Tm and Lu (±1.2 kcal/mol per atom)

{"compound": "Tb5Pd2Sb", "a (Å)": "7.762", "c (Å)": "13.320", "volume per formula unit (Å³)": "200.6", "Q–Pd distance (Å)": "2.96", "formation energy from the elements (kcal/mol)": "-154"}
{"compound": "Dy5Pd2Sb", "a (Å)": "7.726", "c (Å)": "13.247", "volume per formula unit (Å³)": "197.7", "Q–Pd distance (Å)": "2.95", "formation energy from the elements (kcal/mol)": "-155"}
{"compound": "Ho5Pd2Sb", "a (Å)": "7.705", "c (Å)": "13.160", "volume per formula unit (Å³)": "195.3", "Q–Pd distance (Å)": "2.94", "formation energy from the elements (kcal/mol)": "-156"}
{"compound": "Er5Pd2Sb", "a (Å)": "7.686", "c (Å)": "13.092", "volume per formula unit (Å³)": "193.4", "Q–Pd distance (Å)": "2.92", "formation energy from the elements (kcal/mol)": "-157"}
{"compound": "Tm5Pd2Sb", "a (Å)": "7.652", "c (Å)": "13.102", "volume per formula unit (Å³)": "191.8", "Q–Pd distance (Å)": "2.92", "formation energy from the elements (kcal/mol)": "-157"}
{"compound": "Lu5Pd2Sb", "a (Å)": "7.590", "c (Å)": "13.007", "volume per formula unit (Å³)": "187.3", "Q–Pd distance (Å)": "2.90", "formation energy from the elements (kcal/mol)": "-154"}

---

# RPdSb2 (P4/nmm), R = La, Ce, Sm and Tb (±5 kJ/mol per atom)

compound  a (Å)  c (Å)   volume per formula unit (Å³)  formation energy (kJ/mol)
LaPdSb2   4.448  10.053  99.4                          −391
CePdSb2   4.408  9.835   95.5                          −395
SmPdSb2   4.381  9.660   92.7                          −379
TbPdSb2   4.363  9.484   90.3                          −367